# Solid-state reactions, energies at 0 K (computed)

2 CdCl2 + HfI4 → 2 CdI2 + HfCl4   −129 ± 8 kJ/mol
2 LaI3 + Lu2Te3 → La2Te3 + 2 LuI3   110 ± 40 kJ/mol
LiBr + CsF → LiF + CsBr   −120 ± 3 kJ/mol
Li2Te + 2 AgBr → 2 LiBr + Ag2Te   −187 ± 20 kJ/mol

---

CaBr2 + ZnI2 = CaI2 + ZnBr2
Formation energies (kJ/mol): CaBr2 -671.8; ZnI2 -217.1; CaI2 -537.3; ZnBr2 -320.4.
ΔE = 1×(-537.3) + 1×(-320.4) − 1×(-671.8) − 1×(-217.1) ≈ 31 ± 4 kJ/mol

3 MgTe + Y2Se3 = 3 MgSe + Y2Te3
Formation energies (kJ/mol): MgTe -207.5; Y2Se3 -1059.7; MgSe -293.7; Y2Te3 -811.8.
ΔE = 3×(-293.7) + 1×(-811.8) − 3×(-207.5) − 1×(-1059.7) ≈ -11 ± 30 kJ/mol

---

NaI + RbF -> NaF + RbI
Formation energies (kcal/mol): NaI -69.3; RbF -133.3; NaF -137.7; RbI -79.7.
ΔE = 1×(-137.7) + 1×(-79.7) − 1×(-69.3) − 1×(-133.3) ≈ -15 ± 0.7 kcal/mol

GdN + LuBr3 -> GdBr3 + LuN
Formation energies (kcal/mol): GdN -80.6; LuBr3 -183.6; GdBr3 -193.8; LuN -92.4.
ΔE = 1×(-193.8) + 1×(-92.4) − 1×(-80.6) − 1×(-183.6) ≈ -22 ± 5 kcal/mol

Y2Te3 + La2Se3 -> Y2Se3 + La2Te3
Formation energies (kcal/mol): Y2Te3 -194.0; La2Se3 -265.5; Y2Se3 -253.3; La2Te3 -210.9.
ΔE = 1×(-253.3) + 1×(-210.9) − 1×(-194.0) − 1×(-265.5) ≈ -5 ± 7 kcal/mol

---

2 ZnF2 + HfBr4 → 2 ZnBr2 + HfF4   −3.40 ± 0.08 eV
3 ZnSe + 2 LuF3 → 3 ZnF2 + Lu2Se3   5.81 ± 0.4 eV
2 Na3N + 3 K2Se → 3 Na2Se + 2 K3N   2.33 ± 0.6 eV
3 Li2O + 2 LuCl3 → 6 LiCl + Lu2O3   −6.93 ± 0.3 eV
2 Ag3N + Nd2S3 → 3 Ag2S + 2 NdN   −1.74 ± 0.4 eV
2 AgF + CaS → Ag2S + CaF2   −3.93 ± 0.14 eV
LiCl + CsI → LiI + CsCl   0.44 ± 0.03 eV
3 CaS + Nd2Se3 → 3 CaSe + Nd2S3   −0.19 ± 0.3 eV
2 CdTe + HfBr4 → 2 CdBr2 + HfTe2   0.17 ± 0.3 eV
3 SrBr2 + 2 LuF3 → 3 SrF2 + 2 LuBr3   2.74 ± 0.12 eV

---

Mg3N2 + 3 ZnCl2 = 3 MgCl2 + Zn3N2
Formation energies (kJ/mol): Mg3N2 -437.5; ZnCl2 -420.0; MgCl2 -643.6; Zn3N2 -23.1.
ΔE = 3×(-643.6) + 1×(-23.1) − 1×(-437.5) − 3×(-420.0) ≈ -256 ± 50 kJ/mol

3 BeF2 + 2 NdN = Be3N2 + 2 NdF3
Formation energies (kJ/mol): BeF2 -1035.066; NdN -304.788; Be3N2 -600.993; NdF3 -1699.149.
ΔE = 1×(-600.993) + 2×(-1699.149) − 3×(-1035.066) − 2×(-304.788) ≈ -285 ± 40 kJ/mol

Cs2O + CdF2 = 2 CsF + CdO
Formation energies (kJ/mol): Cs2O -339; CdF2 -705; CsF -555; CdO -257.
ΔE = 2×(-555) + 1×(-257) − 1×(-339) − 1×(-705) = -323 ± 10 kJ/mol

3 MgF2 + 2 LuI3 = 3 MgI2 + 2 LuF3
Formation energies (kJ/mol): MgF2 -1127.34; LuI3 -557.68; MgI2 -367.46; LuF3 -1683.22.
ΔE = 3×(-367.46) + 2×(-1683.22) − 3×(-1127.34) − 2×(-557.68) ≈ 29 ± 12 kJ/mol

---

3 BaO + 2 AlBr3 = 3 BaBr2 + Al2O3   -1274 ± 20 kJ/mol
Ga2O3 + Y2Te3 = Ga2Te3 + Y2O3   -211 ± 30 kJ/mol
CaS + ZnO = CaO + ZnS   -10 ± 9 kJ/mol
3 BeBr2 + Al2S3 = 3 BeS + 2 AlBr3   -67 ± 30 kJ/mol
2 LiI + Ag2S = Li2S + 2 AgI   2 ± 15 kJ/mol
Zn3N2 + Nd2Se3 = 3 ZnSe + 2 NdN   -57 ± 30 kJ/mol
3 Li2Te + 2 LaBr3 = 6 LiBr + La2Te3   -137 ± 50 kJ/mol
Al2O3 + Gd2S3 = Al2S3 + Gd2O3   363 ± 20 kJ/mol
3 RbF + ScBr3 = 3 RbBr + ScF3   -435 ± 7 kJ/mol
3 BaSe + 2 NdI3 = 3 BaI2 + Nd2Se3   -321 ± 40 kJ/mol